Crystal structures of LaS2 (calculated, ±7 meV/atom)

1) Pnma, 67.9 Å³ per formula unit, energy above the lowest 0 meV/atom; a = 8.094 Å, b = 16.299 Å, c = 4.115 Å
   La (0.129, 0.388, 0.219): 9 S at 2.89–3.21 Å
   S (0.375, 0.433, 0.740): 5 La at 2.89–3.12 Å
   S (0.392, 0.250, 0.142): 1 S at 2.10 Å, 4 La at 3.01–3.11 Å
   S (0.099, 0.250, 0.667): 1 S at 2.10 Å, 4 La at 2.92–3.21 Å
2) P4/nmm, 66.5 Å³ per formula unit, energy above the lowest 118 meV/atom; a = 4.015 Å, c = 8.249 Å; origin choice 2
   La (0.250, 0.250, 0.725): 9 S at 2.93–3.03 Å
   S (0.250, 0.250, 0.365): 5 La at 2.93–2.97 Å
   S (0.250, 0.750, 0.000): 4 La at 3.03 Å
3) P2_1/c, 68.1 Å³ per formula unit, energy above the lowest 2 meV/atom; a = 8.155 Å, b = 4.105 Å, c = 8.134 Å, β = 90.2 °
   La (0.276, 0.711, 0.869): 9 S at 2.87–3.21 Å
   S (0.998, 0.653, 0.605): 1 S at 2.13 Å, 4 La at 2.89–3.21 Å
   S (0.635, 0.738, 0.875): 5 La at 2.87–3.15 Å

* * *

Crystal structures of LaSb

a) Fm-3m, 67.9 Å³ per formula unit, relative energy 0 meV/atom; a = 6.476 Å
   La (0.500, 0.000, 0.000): 6 Sb at 3.24 Å, 12 La at 4.58 Å
   Sb (0.000, 0.000, 0.000): 6 La at 3.24 Å

b) P4/mmm, 58.8 Å³ per formula unit, relative energy 268 meV/atom; a = 4.140 Å, c = 3.430 Å
   La (0.500, 0.500, 0.000): 8 Sb at 3.39 Å, 6 La at 3.43–4.14 Å
   Sb (0.000, 0.000, 0.500): 8 La at 3.39 Å